## Crystal structures (calculated, ±0.05 eV per atom)

### Ta2OsRh
Space group I4/mmm (No. 139), 8 atoms in the conventional cell
Cell: a = 4.173 Å, c = 7.216 Å
Ta ×4 at 0.0000 0.5000 0.7500
Os ×2 at 0.5000 0.5000 0.0000
Rh ×2 at 0.0000 0.0000 0.0000
Volume 62.8 Å³ per formula unit, formation energy -1.53 eV per formula unit

### Ti2OsRh
Space group Fm-3m (No. 225), 16 atoms in the conventional cell
Cell: a = 6.156 Å
Ti ×8 at 0.7500 0.2500 0.2500
Os ×4 at 0.0000 0.0000 0.0000
Rh ×4 at 0.0000 0.5000 0.0000
Volume 58.3 Å³ per formula unit, formation energy -2.74 eV per formula unit
Same arrangement of atoms: NbRu2Zn, Sc2TcIn, TaRu2Zn, YbLuPt2

### Tm2OsRh
Space group Fm-3m (No. 225), 16 atoms in the conventional cell
Cell: a = 6.680 Å
Tm ×8 at 0.2500 0.7500 0.7500
Os ×4 at 0.5000 0.0000 0.0000
Rh ×4 at 0.0000 0.0000 0.0000
Volume 74.5 Å³ per formula unit, formation energy -2.14 eV per formula unit

### RuOs
Space group P-6m2 (No. 187), 2 atoms in the conventional cell
Cell: a = 2.712 Å, c = 4.290 Å
Os ×1 at 0.6667 0.3333 0.5000
Ru ×1 at 0.3333 0.6667 0.0000
Volume 27.3 Å³ per formula unit, formation energy -0.01 eV per formula unit
Same arrangement of atoms: FeRu, USn, BaTb, RePt


## Crystal structures (±0.05 eV/atom)

Ru3Os
Space group P6_3/mmc (No. 194), 8 atoms in the conventional cell
Cell: a = 5.410 Å, c = 4.275 Å
Os ×2 at 0.6667 0.3333 0.2500
Ru ×6 at 0.8329 0.1671 0.7500
Volume 54.2 Å³ per formula unit, formation energy -0.006 eV/atom

Sc2RuOs
Space group Fm-3m (No. 225), 16 atoms in the conventional cell
Cell: a = 6.388 Å
Sc ×8 at 0.7500 0.2500 0.7500
Os ×4 at 0.0000 0.0000 0.5000
Ru ×4 at 0.0000 0.5000 0.5000
Volume 65.2 Å³ per formula unit, formation energy -0.386 eV/atom

RuOs2Sn
Space group I-4m2 (No. 119), 8 atoms in the conventional cell
Cell: a = 3.946 Å, c = 7.756 Å
Sn ×2 at 0.5000 0.5000 0.0000
Os ×2 at 0.0000 0.5000 0.7500
Os ×2 at 0.0000 0.0000 0.0000
Ru ×2 at 0.5000 0.0000 0.7500
Volume 60.4 Å³ per formula unit, formation energy 0.347 eV/atom

V2RuOs
Space group Fm-3m (No. 225), 16 atoms in the conventional cell
Cell: a = 6.000 Å
V ×8 at 0.2500 0.2500 0.7500
Os ×4 at 0.0000 0.0000 0.0000
Ru ×4 at 0.0000 0.0000 0.5000
Volume 54.0 Å³ per formula unit, formation energy -0.266 eV/atom

Zr2RuOs
Space group Fm-3m (No. 225), 16 atoms in the conventional cell
Cell: a = 6.503 Å
Zr ×8 at 0.2500 0.7500 0.2500
Os ×4 at 0.0000 0.0000 0.0000
Ru ×4 at 0.5000 0.0000 0.0000
Volume 68.8 Å³ per formula unit, formation energy -0.638 eV/atom

YbOs4Sb12
Space group Im-3 (No. 204), 34 atoms in the conventional cell
Cell: a = 9.287 Å
Yb ×2 at 0.5000 0.5000 0.5000
Sb ×24 at 0.6554 0.8406 0.5000
Os ×8 at 0.7500 0.7500 0.7500
Volume 400.6 Å³ per formula unit, formation energy -0.190 eV/atom

ScOs2
Space group P6_3/mmc (No. 194), 12 atoms in the conventional cell
Cell: a = 5.173 Å, c = 8.508 Å
Sc ×4 at 0.3333 0.6667 0.4333
Os ×6 at 0.1728 0.3456 0.7500
Os ×2 at 0.0000 0.0000 0.0000
Volume 49.3 Å³ per formula unit, formation energy -0.341 eV/atom

Sc3Os
Space group P-1 (No. 2), 8 atoms in the conventional cell
Cell: a = 4.651 Å, b = 5.966 Å, c = 6.426 Å, α = 64.10 °, β = 89.89 °, γ = 89.78 °
Sc ×2 at 0.7478 0.2559 0.0998
Sc ×2 at 0.7501 0.1139 0.6170
Sc ×2 at 0.7519 0.6748 0.2183
Os ×2 at 0.2524 0.3777 0.3410
Volume 80.2 Å³ per formula unit, formation energy -0.199 eV/atom